# Crystal structure (calculated, machine-learned potential, ±0.7 kcal/mol per atom)

### MgPm2S4
Space group Pnma (No. 62), 28 atoms in the conventional cell
Cell: a = 13.679 Å, b = 8.069 Å, c = 6.562 Å
Pm ×4 at 0.0000 0.5000 0.5000
Pm ×4 at 0.2283 0.2500 0.9876
Mg ×4 at 0.0979 0.7500 0.9191
S ×8 at 0.1710 0.5154 0.7373
S ×4 at 0.0656 0.2500 0.2401
S ×4 at 0.0908 0.7500 0.2819
Volume 181.1 Å³ per formula unit, formation energy -350 kcal/mol